Crystal structures (computed, from a machine-learned potential, ±0.05 eV/atom)

### Sm2In3Sn3
Space group Pmmm (No. 47), 8 atoms in the conventional cell
Cell: a = 4.629 Å, b = 4.726 Å, c = 9.072 Å
Sm ×2 at 0.0000 0.5000 0.7467; neighbours 6 Sn at 3.22–3.26 Å, 6 In at 3.30 Å, 6 Sm at 4.48–4.73 Å
In ×2 at 0.5000 0.0000 0.7534; neighbours 2 In at 3.22 Å, 6 Sn at 3.25–3.30 Å, 4 Sm at 3.31 Å
In ×1 at 0.0000 0.0000 0.0000; neighbours 4 In at 3.22 Å, 4 Sm at 3.30 Å, 4 Sn at 3.31 Å
Sn ×1 at 0.0000 0.0000 0.5000; neighbours 4 Sm at 3.25 Å, 4 In at 3.26 Å, 4 Sn at 3.31 Å
Sn ×1 at 0.5000 0.5000 0.0000; neighbours 8 In at 3.25–3.31 Å, 4 Sm at 3.26 Å
Sn ×1 at 0.5000 0.5000 0.5000; neighbours 4 Sm at 3.22 Å, 4 In at 3.30 Å, 4 Sn at 3.31 Å
Volume 198.4 Å³ per formula unit, formation energy -0.608 eV/atom

---

### SmYIn2
Space group Fm-3m (No. 225), 16 atoms in the conventional cell
Cell: a = 7.509 Å
Sm ×4 at 0.5000 0.5000 0.5000; neighbours 8 In at 3.25 Å, 6 Y at 3.75 Å
Y ×4 at 0.5000 0.0000 0.5000; neighbours 8 In at 3.25 Å, 6 Sm at 3.75 Å
In ×8 at 0.2500 0.2500 0.2500; neighbours 4 Y at 3.25 Å, 4 Sm at 3.25 Å
Volume 105.8 Å³ per formula unit, formation energy -0.600 eV/atom
Same arrangement of atoms: MgTbHg2, ScAgZn2, DyErCu2, ScCdHg2